Crystal structure (computed, ±0.03 eV/atom)

### CaS2Cl2O6
Space group Pbca (No. 61), 88 atoms in the conventional cell
Cell: a = 9.149 Å, b = 17.353 Å, c = 10.240 Å
Ca ×8; neighbours 6 O at 2.28–2.34 Å
S ×8; neighbours 3 O at 1.44 Å, 1 Cl at 2.02 Å
S ×8; neighbours 3 O at 1.44 Å, 1 Cl at 2.02 Å
Cl ×8; neighbours 1 S at 2.02 Å
Cl ×8; neighbours 1 S at 2.02 Å
O ×8; neighbours 1 S at 1.44 Å, 1 Ca at 2.34 Å
O ×8; neighbours 1 S at 1.44 Å, 1 Ca at 2.28 Å
O ×8; neighbours 1 S at 1.44 Å, 1 Ca at 2.28 Å
O ×8; neighbours 1 S at 1.44 Å, 1 Ca at 2.33 Å
O ×8; neighbours 1 S at 1.44 Å, 1 Ca at 2.31 Å
O ×8; neighbours 1 S at 1.44 Å, 1 Ca at 2.30 Å
Volume 203.2 Å³ per formula unit, formation energy -1.782 eV/atom

---

Crystal structure (±0.7 kcal/mol per atom)

CsSnI3
Space group Pc (No. 7), 20 atoms in the conventional cell
Cell: a = 12.258 Å, b = 8.257 Å, c = 8.815 Å, β = 90.04 °
Cs ×2 at 0.7494 0.7200 0.9246; neighbours 9 I at 3.83–4.47 Å
Cs ×2 at 0.2491 0.7794 0.0759; neighbours 9 I at 3.82–4.47 Å
Sn ×2 at 0.0033 0.7476 0.5040; neighbours 6 I at 3.05–3.18 Å
Sn ×2 at 0.5035 0.2463 0.9927; neighbours 6 I at 3.05–3.18 Å
I ×2 at 0.9670 0.4412 0.6968; neighbours 2 Sn at 3.08–3.16 Å, 3 Cs at 3.83–4.06 Å
I ×2 at 0.4666 0.0595 0.3046; neighbours 2 Sn at 3.05–3.18 Å, 3 Cs at 3.82–4.06 Å
I ×2 at 0.5320 0.4397 0.6983; neighbours 2 Sn at 3.07–3.18 Å, 3 Cs at 3.83–4.06 Å
I ×2 at 0.0322 0.0595 0.3023; neighbours 2 Sn at 3.09–3.15 Å, 3 Cs at 3.83–4.06 Å
I ×2 at 0.2484 0.6854 0.5009; neighbours 2 Sn at 3.05–3.18 Å, 3 Cs at 3.83–4.47 Å
I ×2 at 0.7484 0.1845 0.9998; neighbours 2 Sn at 3.05–3.18 Å, 3 Cs at 3.83–4.47 Å
Volume 223.0 Å³ per formula unit, formation energy -121 kcal/mol